## Relaxed crystal structure (calculated, ±5 kJ/mol per atom)

### Sc3Fe2Si3
Space group Cmcm (No. 63), 32 atoms in the conventional cell
Cell: a = 3.940 Å, b = 9.918 Å, c = 12.879 Å
Sc ×4; neighbours 5 Si at 2.71–3.06 Å, 4 Fe at 3.01 Å, 8 Sc at 3.30–3.94 Å
Sc ×8; neighbours 7 Si at 2.79–3.18 Å, 4 Fe at 2.85–2.93 Å, 7 Sc at 3.30–3.94 Å
Fe ×8; neighbours 4 Si at 2.27–2.45 Å, 6 Sc at 2.85–3.01 Å, 2 Fe at 2.99 Å
Si ×4; neighbours 2 Fe at 2.45 Å, 7 Sc at 2.74–3.06 Å
Si ×8; neighbours 3 Fe at 2.27–2.32 Å, 1 Si at 2.51 Å, 6 Sc at 2.71–3.18 Å
Volume 125.8 Å³ per formula unit, formation energy -576 kJ/mol

---

## Relaxed crystal structures (±0.07 eV per atom)

NdPtSn
Space group P-62m (No. 189), 9 atoms in the conventional cell
Cell: a = 7.503 Å, c = 4.073 Å
Nd ×3 at 0.5904 0.5904 0.5000; neighbours 5 Pt at 3.05–3.07 Å, 6 Sn at 3.24–3.37 Å, 6 Nd at 3.93–4.07 Å
Sn ×3 at 0.0000 0.7455 0.0000; neighbours 4 Pt at 2.79–2.84 Å, 6 Nd at 3.24–3.37 Å, 2 Sn at 3.31 Å
Pt ×1 at 0.0000 0.0000 0.5000; neighbours 6 Sn at 2.79 Å, 3 Nd at 3.07 Å
Pt ×2 at 0.3333 0.6667 0.0000; neighbours 3 Sn at 2.84 Å, 6 Nd at 3.05 Å
Volume 66.2 Å³ per formula unit, formation energy -3.50 eV per formula unit
Same arrangement of atoms: TbNiAl, DyPtSn, SmNiSn, YAuCd

---

Li7CoMn4O12
Space group C2 (No. 5), 48 atoms in the conventional cell
Cell: a = 9.545 Å, b = 8.448 Å, c = 5.027 Å, β = 98.75 °
Li ×4 at 0.7468 0.8327 0.7394; neighbours 6 O at 2.02–2.17 Å
Li ×4 at 0.2407 0.1661 0.2616; neighbours 6 O at 2.03–2.20 Å
Li ×4 at 0.2478 0.0029 0.7332; neighbours 6 O at 2.00–2.29 Å
Li ×2 at 0.5000 0.6694 0.5000; neighbours 6 O at 2.02–2.12 Å
Mn ×2 at 0.5000 0.5009 0.0000; neighbours 6 O at 1.90–1.92 Å, 1 Mn at 2.78 Å
Mn ×2 at 0.5000 0.8305 0.0000; neighbours 6 O at 1.89–1.93 Å, 1 Mn at 2.78 Å
Mn ×2 at 0.5000 0.3330 0.5000; neighbours 6 O at 1.92–2.13 Å
Mn ×2 at 0.5000 0.1670 0.0000; neighbours 6 O at 1.93–2.12 Å
Co ×2 at 0.5000 0.9982 0.5000; neighbours 6 O at 1.91–1.94 Å
O ×4 at 0.3825 0.3356 0.1039; neighbours 3 Mn at 1.91–2.13 Å, 3 Li at 2.08–2.20 Å
O ×4 at 0.3886 0.8427 0.6494; neighbours 1 Co at 1.91 Å, 1 Mn at 1.92 Å, 4 Li at 2.00–2.17 Å
O ×4 at 0.3819 0.1652 0.6062; neighbours 1 Co at 1.93 Å, 2 Mn at 1.94–2.12 Å, 3 Li at 2.03–2.09 Å
O ×4 at 0.3855 0.6661 0.1048; neighbours 2 Mn at 1.89 Å, 4 Li at 2.04–2.12 Å
O ×4 at 0.3931 0.9974 0.1392; neighbours 2 Mn at 1.93–1.95 Å, 1 Co at 1.94 Å, 3 Li at 2.08–2.29 Å
O ×4 at 0.8902 0.9916 0.6464; neighbours 2 Mn at 1.92 Å, 4 Li at 2.02–2.15 Å
Volume 200.3 Å³ per formula unit, formation energy -50.50 eV per formula unit

---

Zr2CoIr
Space group P4/mmm (No. 123), 4 atoms in the conventional cell
Cell: a = 4.544 Å, c = 3.300 Å
Zr ×2 at 0.0000 0.5000 0.0000; neighbours 4 Co at 2.81 Å, 4 Ir at 2.81 Å, 6 Zr at 3.21–3.30 Å
Co ×1 at 0.5000 0.5000 0.5000; neighbours 8 Zr at 2.81 Å, 4 Ir at 3.21 Å, 2 Co at 3.30 Å
Ir ×1 at 0.0000 0.0000 0.5000; neighbours 8 Zr at 2.81 Å, 4 Co at 3.21 Å, 2 Ir at 3.30 Å
Volume 68.1 Å³ per formula unit, formation energy -2.37 eV per formula unit
Same arrangement of atoms: NbVW2, TiCrMo2, Ta2CrTc, Hf2TcCu

---

Cu2FeSnS4
Space group P-42m (No. 111), 8 atoms in the conventional cell
Cell: a = 5.445 Å, c = 5.325 Å
Fe ×1 at 0.0000 0.0000 0.0000; neighbours 4 S at 2.34 Å
Cu ×2 at 0.0000 0.5000 0.5000; neighbours 4 S at 2.31 Å
Sn ×1 at 0.5000 0.5000 0.0000; neighbours 4 S at 2.41 Å
S ×4 at 0.7558 0.7558 0.2615; neighbours 2 Cu at 2.31 Å, 1 Fe at 2.34 Å, 1 Sn at 2.41 Å
Volume 157.9 Å³ per formula unit, formation energy -4.05 eV per formula unit

---

Pu3Au
Space group P6_3/mmc (No. 194), 8 atoms in the conventional cell
Cell: a = 6.515 Å, c = 5.258 Å
Pu ×6 at 0.1729 0.3459 0.2500; neighbours 12 Pu at 3.14–4.53 Å, 4 Au at 3.19–3.26 Å
Au ×2 at 0.3333 0.6667 0.7500; neighbours 12 Pu at 3.19–3.26 Å
Volume 96.6 Å³ per formula unit, formation energy -0.96 eV per formula unit
Same arrangement of atoms: Zr3Si, Ti3Si, Y3Sb

---

Ho4Mn
Space group P-1 (No. 2), 10 atoms in the conventional cell
Cell: a = 6.246 Å, b = 6.322 Å, c = 8.325 Å, α = 69.49 °, β = 76.75 °, γ = 62.17 °
Ho ×2 at 0.9354 0.2481 0.5668; neighbours 3 Mn at 3.05–4.24 Å, 11 Ho at 3.30–4.20 Å
Ho ×2 at 0.4800 0.7607 0.6361; neighbours 3 Mn at 3.07–4.07 Å, 11 Ho at 3.16–4.50 Å
Ho ×2 at 0.7902 0.2924 0.9741; neighbours 4 Mn at 2.97–4.24 Å, 11 Ho at 3.28–4.66 Å
Ho ×2 at 0.3586 0.2480 0.8084; neighbours 3 Mn at 3.17–3.33 Å, 11 Ho at 3.42–3.70 Å
Mn ×2 at 0.8628 0.7794 0.7993; neighbours 13 Ho at 2.97–4.24 Å
Volume 135.7 Å³ per formula unit, formation energy 0.23 eV per formula unit

---

MnSb3P6O24
Space group P1 (No. 1), 34 atoms in the conventional cell
Cell: a = 8.197 Å, b = 8.241 Å, c = 8.735 Å, α = 62.00 °, β = 89.95 °, γ = 60.56 °
Mn ×1 at 0.1473 0.7061 0.4399; neighbours 6 O at 1.93–2.09 Å
Sb ×1 at 0.8507 0.2976 0.5548; neighbours 6 O at 1.93–1.97 Å
Sb ×1 at 0.6411 0.7153 0.9267; neighbours 6 O at 1.92–1.94 Å
Sb ×1 at 0.3585 0.2842 0.0722; neighbours 6 O at 1.93–1.95 Å
P ×1 at 0.5342 0.2108 0.7484; neighbours 4 O at 1.48–1.55 Å
P ×1 at 0.2478 0.7888 0.7396; neighbours 4 O at 1.50–1.54 Å
P ×1 at 0.9646 0.5055 0.7442; neighbours 4 O at 1.50–1.54 Å
P ×1 at 0.0404 0.4975 0.2546; neighbours 4 O at 1.49–1.55 Å
P ×1 at 0.7472 0.2184 0.2489; neighbours 4 O at 1.47–1.55 Å
P ×1 at 0.4639 0.7848 0.2549; neighbours 4 O at 1.49–1.55 Å
O ×1 at 0.4953 0.8177 0.0713; neighbours 1 P at 1.54 Å, 1 Sb at 1.93 Å
O ×1 at 0.8885 0.6053 0.0780; neighbours 1 P at 1.53 Å, 1 Sb at 1.94 Å
O ×1 at 0.6833 0.2778 0.7086; neighbours 1 P at 1.55 Å, 1 Sb at 1.93 Å
O ×1 at 0.6685 0.4363 0.0643; neighbours 1 P at 1.54 Å, 1 Sb at 1.92 Å
O ×1 at 0.6384 0.9783 0.7789; neighbours 1 P at 1.54 Å, 1 Sb at 1.92 Å
O ×1 at 0.3423 0.3634 0.6075; neighbours 1 P at 1.48 Å, 1 Mn at 2.09 Å
O ×1 at 0.0374 0.9772 0.7023; neighbours 1 P at 1.54 Å, 1 Sb at 1.95 Å
O ×1 at 0.3870 0.8542 0.7669; neighbours 1 P at 1.54 Å, 1 Sb at 1.94 Å
O ×1 at 0.7615 0.6165 0.7706; neighbours 1 P at 1.54 Å, 1 Sb at 1.94 Å
O ×1 at 0.0273 0.3119 0.4085; neighbours 1 P at 1.55 Å, 1 Sb at 1.94 Å
O ×1 at 0.0131 0.6677 0.2911; neighbours 1 P at 1.49 Å, 1 Mn at 1.93 Å
O ×1 at 0.7085 0.2744 0.3976; neighbours 1 P at 1.55 Å, 1 Sb at 1.94 Å
O ×1 at 0.2786 0.7431 0.5914; neighbours 1 P at 1.50 Å, 1 Mn at 1.93 Å
O ×1 at 0.9848 0.3315 0.7083; neighbours 1 P at 1.54 Å, 1 Sb at 1.93 Å
O ×1 at 0.9831 0.6806 0.5964; neighbours 1 P at 1.50 Å, 1 Mn at 1.93 Å
O ×1 at 0.2432 0.3757 0.2331; neighbours 1 P at 1.53 Å, 1 Sb at 1.93 Å
O ×1 at 0.6058 0.1504 0.2372; neighbours 1 P at 1.54 Å, 1 Sb at 1.93 Å
O ×1 at 0.9535 0.0498 0.2853; neighbours 1 P at 1.47 Å, 1 Mn at 2.09 Å
O ×1 at 0.6662 0.6205 0.4024; neighbours 1 P at 1.55 Å, 1 Sb at 1.97 Å
O ×1 at 0.3831 0.0074 0.2356; neighbours 1 P at 1.53 Å, 1 Sb at 1.94 Å
O ×1 at 0.2886 0.5877 0.9214; neighbours 1 P at 1.54 Å, 1 Sb at 1.95 Å
O ×1 at 0.3248 0.7138 0.2963; neighbours 1 P at 1.49 Å, 1 Mn at 1.93 Å
O ×1 at 0.1207 0.3656 0.9283; neighbours 1 P at 1.54 Å, 1 Sb at 1.94 Å
O ×1 at 0.5204 0.1842 0.9345; neighbours 1 P at 1.55 Å, 1 Sb at 1.93 Å
Volume 433.0 Å³ per formula unit, formation energy -74.03 eV per formula unit

---

BaTbF6
Space group Cmme (No. 67), 32 atoms in the conventional cell
Cell: a = 7.747 Å, b = 11.610 Å, c = 5.464 Å
Ba ×4 at 0.5000 0.7500 0.4389; neighbours 10 F at 2.61–2.94 Å
Tb ×4 at 0.2500 0.0000 0.0000; neighbours 8 F at 2.09–2.27 Å
F ×16 at 0.3071 0.1297 0.2532; neighbours 1 Tb at 2.09 Å, 2 Ba at 2.65–2.94 Å
F ×8 at 0.5000 0.9338 0.1632; neighbours 2 Tb at 2.27 Å, 1 Ba at 2.61 Å
Volume 122.9 Å³ per formula unit, formation energy -31.53 eV per formula unit